Relaxed crystal structure (computed, ±5 kJ/mol per atom)

YbP3
Space group P1 (No. 1), 4 atoms in the conventional cell
Cell: a = 4.309 Å, b = 4.334 Å, c = 4.714 Å, α = 107.10 °, β = 106.89 °, γ = 99.66 °
Yb ×1 at 0.9326 0.0648 0.0015
P ×1 at 0.5024 0.4951 0.9986
P ×1 at 0.4294 0.8658 0.3985
P ×1 at 0.1355 0.5742 0.6014
Volume 77.4 Å³ per formula unit, formation energy -255 kJ/mol

Relaxed crystal structure (±1.2 kcal/mol per atom)

### CoSb3
Space group Im-3 (No. 204), 32 atoms in the conventional cell
Cell: a = 9.005 Å
Co ×8 at 0.2500 0.2500 0.7500
Sb ×24 at 0.3348 0.0000 0.8417
Volume 91.3 Å³ per formula unit, formation energy -21 kcal/mol
Same arrangement of atoms: RhAs3, RhSb3, CoP3, IrSb3